Relaxed crystal structures (computed, from a machine-learned potential, ±3 kJ/mol per atom)

SrCo2GdO6
Space group Cm (No. 8), 20 atoms in the conventional cell
Cell: a = 7.482 Å, b = 7.440 Å, c = 5.290 Å, β = 134.13 °
Sr ×2 at 0.5003 0.0000 0.9979; neighbours 12 O at 2.39–2.99 Å
Gd ×2 at 0.0116 0.0000 0.0020; neighbours 12 O at 2.29–3.08 Å
Co ×4 at 0.5029 0.7496 0.5014; neighbours 6 O at 1.88–1.93 Å
O ×4 at 0.2404 0.7817 0.9998; neighbours 2 Co at 1.91–1.92 Å, 2 Gd at 2.37–2.91 Å, 2 Sr at 2.54–2.76 Å
O ×4 at 0.2364 0.7972 0.4740; neighbours 2 Co at 1.88–1.93 Å, 2 Gd at 2.34–2.99 Å, 2 Sr at 2.50–2.86 Å
O ×2 at 0.9434 0.0000 0.4764; neighbours 2 Co at 1.89 Å, 2 Sr at 2.39–2.99 Å, 2 Gd at 2.45–2.89 Å
O ×2 at 0.5851 0.0000 0.5752; neighbours 2 Co at 1.92 Å, 2 Gd at 2.29–3.08 Å, 2 Sr at 2.65–2.72 Å
Volume 105.7 Å³ per formula unit, formation energy −2135 kJ/mol

AgZnF3
Space group R-3 (No. 148), 30 atoms in the conventional cell
Cell: a = 5.418 Å, c = 16.021 Å
Zn ×6 at 0.6667 0.3333 0.9922; neighbours 6 F at 2.00–2.06 Å
Ag ×6 at 0.0000 0.0000 0.8612; neighbours 6 F at 2.37–2.57 Å
F ×18 at 0.7263 0.6780 0.7373; neighbours 2 Zn at 2.00–2.06 Å, 2 Ag at 2.37–2.57 Å
Volume 67.9 Å³ per formula unit, formation energy −976 kJ/mol

Relaxed crystal structure (±0.05 eV/atom)

Ca5FePb3
Space group P-62m (No. 189), 18 atoms in the conventional cell
Cell: a = 9.288 Å, c = 6.913 Å
Ca ×3 at 0.7463 0.7463 0.0000
Ca ×4 at 0.3333 0.6667 0.2425
Ca ×3 at 0.6844 0.0000 0.5000
Fe ×2 at 0.0000 0.0000 0.6614
Pb ×3 at 0.6079 0.0000 0.0000
Pb ×3 at 0.6584 0.6584 0.5000
Volume 258.2 Å³ per formula unit, formation energy -0.379 eV/atom